Crystal structure (calculated, ±0.7 kcal/mol per atom)

### Na7ZnHf3Si3P3O24
Space group P1 (No. 1), 123 atoms in the conventional cell
Cell: a = 9.003 Å, b = 9.012 Å, c = 22.044 Å, α = 89.09 °, β = 89.92 °, γ = 60.11 °
Na: neighbours 5 to 8 O at 2.25–3.03 Å
Hf: neighbours 6 O at 1.97–2.24 Å
Zn: neighbours 4 to 6 O at 1.94–2.25 Å
Si: neighbours 4 O at 1.58–1.66 Å
P: neighbours 4 O at 1.50–1.57 Å
O: neighbours 0 to 1 P at 1.50–1.57 Å, 0 to 1 Zn at 1.94–2.25 Å, 0 to 4 Na at 2.25–3.03 Å, 0 to 1 Hf at 1.97–2.24 Å, 0 to 1 Si at 1.58–1.66 Å
Volume 516.8 Å³ per formula unit, formation energy -2756 kcal/mol